Relaxed crystal structure (computed, from a machine-learned potential, ±0.7 kcal/mol per atom)

Sr3PbS4
Space group Pmmm (No. 47), 8 atoms in the conventional cell
Cell: a = 4.226 Å, b = 5.964 Å, c = 8.459 Å
Sr ×2 at 0.0000 0.5000 0.7485
Sr ×1 at 0.5000 0.0000 0.0000
Pb ×1 at 0.5000 0.0000 0.5000
S ×1 at 0.5000 0.5000 0.0000
S ×2 at 0.0000 0.0000 0.2491
S ×1 at 0.5000 0.5000 0.5000
Volume 213.2 Å³ per formula unit, formation energy -365 kcal/mol

---

Relaxed crystal structures (±3 kJ/mol per atom)

PbTaS2
Space group P6_3/mmc (No. 194), 8 atoms in the conventional cell
Cell: a = 3.326 Å, c = 17.802 Å
Ta ×2 at 0.6667 0.3333 0.7500
Pb ×2 at 0.0000 0.0000 0.0000
S ×4 at 0.0000 0.0000 0.1631
Volume 85.3 Å³ per formula unit, formation energy -381 kJ/mol

Pb2TeS
Space group Pm (No. 6), 4 atoms in the conventional cell
Cell: a = 4.503 Å, b = 4.334 Å, c = 6.297 Å, β = 91.00 °
Te ×1 at 0.4823 0.0000 0.0134
Pb ×1 at 0.9900 0.5000 0.9609
Pb ×1 at 0.5604 0.0000 0.5051
S ×1 at 0.9674 0.5000 0.5206
Volume 122.9 Å³ per formula unit, formation energy -137 kJ/mol

PbTm2S4
Space group P2_1 (No. 4), 56 atoms in the conventional cell
Cell: a = 9.884 Å, b = 13.218 Å, c = 11.762 Å, β = 111.23 °
Tm ×2 at 0.9536 0.3009 0.9028
Tm ×2 at 0.8140 0.7602 0.6419
Tm ×2 at 0.8324 0.5932 0.3354
Tm ×2 at 0.6724 0.9986 0.9712
Tm ×2 at 0.7130 0.6305 0.9226
Tm ×2 at 0.5494 0.1070 0.6585
Tm ×2 at 0.6937 0.1889 0.3424
Tm ×2 at 0.4199 0.7800 0.0446
Pb ×2 at 0.9605 0.9795 0.8710
Pb ×2 at 0.9729 0.9047 0.4290
Pb ×2 at 0.6008 0.4682 0.6456
Pb ×2 at 0.6174 0.4036 0.2143
S ×2 at 0.9314 0.7245 0.8776
S ×2 at 0.8245 0.3265 0.6635
S ×2 at 0.6381 0.2609 0.5394
S ×2 at 0.7090 0.0417 0.5142
S ×2 at 0.9886 0.2073 0.4724
S ×2 at 0.9608 0.4152 0.3023
S ×2 at 0.7448 0.4324 0.9245
S ×2 at 0.8966 0.6515 0.1473
S ×2 at 0.7450 0.1632 0.8785
S ×2 at 0.8701 0.9215 0.1518
S ×2 at 0.6512 0.9271 0.7492
S ×2 at 0.5877 0.6807 0.6969
S ×2 at 0.7184 0.5802 0.5081
S ×2 at 0.7004 0.8912 0.4507
S ×2 at 0.6136 0.7216 0.2440
S ×2 at 0.5722 0.1237 0.0999
Volume 179.1 Å³ per formula unit, formation energy -966 kJ/mol